Relaxed crystal structures (calculated, ±0.04 eV/atom)

Bi2U3O9
Space group C2/m (No. 12), 28 atoms in the conventional cell
Cell: a = 5.494 Å, b = 5.467 Å, c = 13.633 Å, β = 97.10 °
U ×4 at 0.4417 0.5000 0.2999; neighbours 8 O at 2.32–2.39 Å
U ×2 at 0.5000 0.0000 0.5000; neighbours 8 O at 2.36 Å
Bi ×4 at 0.1664 0.5000 0.8959; neighbours 5 O at 2.14–2.56 Å
O ×8 at 0.6754 0.7463 0.2007; neighbours 2 Bi at 2.14–2.56 Å, 2 U at 2.32–2.39 Å
O ×8 at 0.7167 0.2508 0.3998; neighbours 4 U at 2.34–2.38 Å
O ×2 at 0.5000 0.5000 0.0000; neighbours 2 Bi at 2.17 Å
Volume 203.1 Å³ per formula unit, formation energy -2.809 eV/atom

---

Bi2UO6
Space group P-3m1 (No. 164), 9 atoms in the conventional cell
Cell: a = 3.867 Å, c = 9.479 Å
U ×1 at 0.0000 0.0000 0.0000; neighbours 8 O at 2.01–2.27 Å
Bi ×2 at 0.6667 0.3333 0.3427; neighbours 7 O at 2.25–2.55 Å
O ×2 at 0.6667 0.3333 0.5801; neighbours 4 Bi at 2.25–2.35 Å
O ×2 at 0.6667 0.3333 0.9545; neighbours 3 U at 2.27 Å
O ×2 at 0.0000 0.0000 0.2124; neighbours 1 U at 2.01 Å, 3 Bi at 2.55 Å
Volume 122.8 Å³ per formula unit, formation energy -2.091 eV/atom

---

Bi2UO6
Space group P-3m1 (No. 164), 9 atoms in the conventional cell
Cell: a = 3.877 Å, c = 9.420 Å
U ×1 at 0.0000 0.0000 0.5000; neighbours 8 O at 1.99–2.29 Å
Bi ×2 at 0.3333 0.6667 0.8409; neighbours 8 O at 2.28–2.72 Å
O ×2 at 0.0000 0.0000 0.7107; neighbours 1 U at 1.99 Å, 3 Bi at 2.55 Å
O ×2 at 0.3333 0.6667 0.0833; neighbours 4 Bi at 2.28–2.35 Å
O ×2 at 0.6667 0.3333 0.4480; neighbours 3 U at 2.29 Å, 1 Bi at 2.72 Å
Volume 122.7 Å³ per formula unit, formation energy -2.139 eV/atom

---

Bi4UO8
Space group P-1 (No. 2), 13 atoms in the conventional cell
Cell: a = 3.896 Å, b = 3.966 Å, c = 13.430 Å, α = 87.00 °, β = 88.93 °, γ = 89.58 °
U ×1 at 0.0000 0.0000 0.0000; neighbours 8 O at 2.31–2.43 Å
Bi ×2 at 0.5613 0.5823 0.8043; neighbours 5 O at 2.11–2.66 Å
Bi ×2 at 0.1900 0.1815 0.5953; neighbours 5 O at 2.14–2.59 Å
O ×2 at 0.8461 0.9107 0.7012; neighbours 2 Bi at 2.15–2.18 Å
O ×2 at 0.2366 0.7567 0.5045; neighbours 4 Bi at 2.14–2.59 Å
O ×2 at 0.5090 0.0159 0.0983; neighbours 2 Bi at 2.13–2.66 Å, 2 U at 2.31–2.41 Å
O ×2 at 0.0234 0.4983 0.0981; neighbours 2 Bi at 2.11–2.62 Å, 2 U at 2.33–2.43 Å
Volume 207.2 Å³ per formula unit, formation energy -1.715 eV/atom

---

Bi2U2O7
Space group Pmm2 (No. 25), 22 atoms in the conventional cell
Cell: a = 3.910 Å, b = 7.527 Å, c = 11.076 Å
U ×1 at 0.5000 0.0000 0.2483; neighbours 8 O at 2.15–2.49 Å
U ×1 at 0.5000 0.5000 0.7464; neighbours 8 O at 2.17–2.54 Å
U ×2 at 0.0000 0.2506 0.9991; neighbours 8 O at 2.22–2.43 Å
Bi ×2 at 0.0000 0.2213 0.5044; neighbours 6 O at 2.42–2.73 Å
Bi ×1 at 0.5000 0.0000 0.7600; neighbours 6 O at 2.28–2.44 Å
Bi ×1 at 0.5000 0.5000 0.2407; neighbours 6 O at 2.26–2.48 Å
O ×1 at 0.0000 0.0000 0.3396; neighbours 2 U at 2.20 Å, 2 Bi at 2.47 Å
O ×2 at 0.5000 0.2618 0.6299; neighbours 1 U at 2.21 Å, 3 Bi at 2.42–2.44 Å
O ×1 at 0.0000 0.5000 0.8928; neighbours 4 U at 2.22–2.54 Å
O ×2 at 0.5000 0.2563 0.8791; neighbours 1 Bi at 2.34 Å, 3 U at 2.35 Å
O ×2 at 0.5000 0.2465 0.1199; neighbours 1 Bi at 2.33 Å, 3 U at 2.34–2.37 Å
O ×1 at 0.0000 0.5000 0.1386; neighbours 2 Bi at 2.26 Å, 2 U at 2.43 Å
O ×1 at 0.0000 0.0000 0.1094; neighbours 4 U at 2.25–2.49 Å
O ×2 at 0.5000 0.2274 0.3659; neighbours 1 U at 2.15 Å, 3 Bi at 2.48 Å
O ×1 at 0.0000 0.5000 0.6623; neighbours 2 U at 2.17 Å, 2 Bi at 2.73 Å
O ×1 at 0.0000 0.0000 0.8659; neighbours 2 Bi at 2.28 Å, 2 U at 2.39 Å
Volume 163.0 Å³ per formula unit, formation energy -2.504 eV/atom

---

Bi4UWO12
Space group Amm2 (No. 38), 36 atoms in the conventional cell
Cell: a = 16.350 Å, b = 5.681 Å, c = 5.858 Å
U ×2 at 0.5000 0.0000 0.4476; neighbours 6 O at 2.03 Å
Bi ×4 at 0.8342 0.0000 0.5948; neighbours 5 O at 2.12–2.68 Å
Bi ×4 at 0.3131 0.0000 0.0947; neighbours 5 O at 2.12–2.68 Å
W ×2 at 0.0000 0.0000 0.0281; neighbours 6 O at 1.78–2.32 Å
O ×8 at 0.7608 0.7504 0.2662; neighbours 4 Bi at 2.12–2.68 Å
O ×4 at 0.5000 0.2564 0.6915; neighbours 2 U at 2.04 Å
O ×4 at 0.0000 0.7424 0.7204; neighbours 2 W at 1.78–2.32 Å
O ×4 at 0.6241 0.0000 0.4350; neighbours 1 U at 2.03 Å, 1 Bi at 2.24 Å
O ×4 at 0.1088 0.0000 0.9426; neighbours 1 W at 1.85 Å, 1 Bi at 2.24 Å
Volume 272.1 Å³ per formula unit, formation energy -1.909 eV/atom

---

BiV5O10
Space group I4 (No. 79), 128 atoms in the conventional cell
Cell: a = 9.826 Å, c = 14.916 Å
V ×8 at 0.1397 0.3323 0.1018; neighbours 6 O at 1.75–2.05 Å
V ×8 at 0.6738 0.1454 0.4987; neighbours 6 O at 1.89–2.03 Å
V ×8 at 0.3286 0.8586 0.2963; neighbours 6 O at 1.77–2.03 Å
V ×8 at 0.3520 0.1732 0.2006; neighbours 6 O at 1.90–2.04 Å
V ×8 at 0.6412 0.8285 0.4030; neighbours 6 O at 1.77–2.01 Å
Bi ×2 at 0.5000 0.5000 0.0879; neighbours 4 O at 2.43 Å
Bi ×2 at 0.5000 0.5000 0.3111; neighbours 4 O at 2.42 Å
Bi ×2 at 0.0000 0.0000 0.0192; neighbours 4 O at 2.43 Å
Bi ×2 at 0.0000 0.0000 0.3792; neighbours 4 O at 2.44 Å
O ×8 at 0.1505 0.1945 0.0010; neighbours 3 V at 1.97–2.03 Å, 1 Bi at 2.43 Å
O ×8 at 0.6677 0.9534 0.4992; neighbours 3 V at 1.89–1.96 Å
O ×8 at 0.3076 0.6539 0.3045; neighbours 3 V at 1.99–2.04 Å, 1 Bi at 2.42 Å
O ×8 at 0.3067 0.6530 0.0970; neighbours 3 V at 1.96–2.05 Å, 1 Bi at 2.43 Å
O ×8 at 0.3404 0.0377 0.0994; neighbours 3 V at 1.75–2.02 Å
O ×8 at 0.3391 0.0381 0.3032; neighbours 3 V at 1.77–2.03 Å
O ×8 at 0.4550 0.8298 0.2001; neighbours 3 V at 1.90–1.92 Å
O ×8 at 0.4611 0.8341 0.3986; neighbours 3 V at 1.77–2.02 Å
O ×8 at 0.8078 0.1552 0.3954; neighbours 3 V at 2.00–2.03 Å, 1 Bi at 2.44 Å
O ×8 at 0.7969 0.1564 0.1999; neighbours 3 V at 1.90–1.94 Å
Volume 180.0 Å³ per formula unit, formation energy -2.348 eV/atom

---

BiVO4
Space group C2 (No. 5), 12 atoms in the conventional cell
Cell: a = 7.611 Å, b = 5.366 Å, c = 5.203 Å, β = 123.24 °
V ×2 at 0.5000 0.8620 0.0000; neighbours 4 O at 1.69–1.75 Å
Bi ×2 at 0.5000 0.4215 0.5000; neighbours 6 O at 2.13–2.79 Å
O ×4 at 0.3743 0.6894 0.6594; neighbours 1 V at 1.75 Å, 2 Bi at 2.13–2.79 Å
O ×4 at 0.6943 0.0440 0.0395; neighbours 1 V at 1.69 Å, 1 Bi at 2.34 Å
Volume 88.9 Å³ per formula unit, formation energy -1.893 eV/atom